Relaxed crystal structures (computed, ±0.05 eV/atom)

### AgOsN2O3
Space group C2 (No. 5), 56 atoms in the conventional cell
Cell: a = 18.553 Å, b = 6.182 Å, c = 8.327 Å, β = 103.86 °
Ag ×2 at 0.5000 0.4867 0.5000
Ag ×4 at 0.1907 0.4927 0.1629
Ag ×2 at 0.0000 0.4965 0.5000
Os ×4 at 0.1899 0.5061 0.6684
Os ×4 at 0.3949 0.4922 0.0443
N ×4 at 0.3707 0.5148 0.5821
N ×4 at 0.4973 0.9930 0.1885
N ×4 at 0.1922 0.0043 0.9284
N ×4 at 0.2436 0.7275 0.6775
O ×4 at 0.4586 0.4828 0.2403
O ×4 at 0.1147 0.5289 0.4905
O ×4 at 0.1571 0.4984 0.8464
O ×4 at 0.0993 0.7639 0.0742
O ×4 at 0.0919 0.2205 0.0656
O ×4 at 0.2445 0.2810 0.6586
Volume 115.9 Å³ per formula unit, formation energy 0.540 eV/atom

---

### NdCo2Si2
Space group I4/mmm (No. 139), 10 atoms in the conventional cell
Cell: a = 3.927 Å, c = 9.912 Å
Nd ×2 at 0.5000 0.5000 0.5000
Co ×4 at 0.5000 0.0000 0.7500
Si ×4 at 0.0000 0.0000 0.6305
Volume 76.4 Å³ per formula unit, formation energy -0.778 eV/atom
Same arrangement of atoms: SmRh2Si2, CeNi2Si2, NdRh2Ge2, NdCu2Si2

---

### ZnY6Si2S14
Space group P3 (No. 143), 23 atoms in the conventional cell
Cell: a = 9.796 Å, c = 5.582 Å
Y ×3 at 0.9766 0.4373 0.7500
Y ×3 at 0.6905 0.8959 0.2463
Zn ×1 at 0.3333 0.6667 0.5101
Si ×1 at 0.6667 0.3333 0.1651
Si ×1 at 0.0000 0.0000 0.6577
S ×1 at 0.6667 0.3333 0.5380
S ×1 at 0.0000 0.0000 0.0316
S ×3 at 0.0829 0.5077 0.2787
S ×3 at 0.5845 0.8285 0.7616
S ×3 at 0.8121 0.5610 0.0146
S ×3 at 0.8544 0.7722 0.5092
Volume 463.9 Å³ per formula unit, formation energy -1.904 eV/atom
Same arrangement of atoms: MgY6Ge2S14, MgEr6Ge2S14, CdNd6Ge2S14, AgDy6Ge2S14

* * *

Relaxed crystal structure (±0.03 eV per atom)

Na5Fe3F14
Space group P2_1/c (No. 14), 44 atoms in the conventional cell
Cell: a = 7.357 Å, b = 7.262 Å, c = 12.581 Å, β = 124.78 °
Na ×4 at 0.5055 0.6951 0.7466; neighbours 7 F at 2.23–2.81 Å
Na ×4 at 0.9880 0.2552 0.7632; neighbours 6 F at 2.27–2.70 Å
Na ×2 at 0.0000 0.0000 0.0000; neighbours 8 F at 2.38–2.92 Å
Fe ×2 at 0.5000 0.0000 0.0000; neighbours 6 F at 1.91–1.97 Å
Fe ×2 at 0.5000 0.5000 0.0000; neighbours 6 F at 1.88–1.93 Å
Fe ×2 at 0.0000 0.0000 0.5000; neighbours 6 F at 1.91–1.93 Å
F ×4 at 0.8538 0.2877 0.8939; neighbours 1 Fe at 1.92 Å, 3 Na at 2.29–2.38 Å
F ×4 at 0.7531 0.5757 0.0049; neighbours 2 Fe at 1.91–1.93 Å, 2 Na at 2.70–2.81 Å
F ×4 at 0.1168 0.3430 0.1467; neighbours 1 Fe at 1.91 Å, 3 Na at 2.27–2.92 Å
F ×4 at 0.6868 0.0613 0.6766; neighbours 1 Fe at 1.88 Å, 2 Na at 2.31–2.33 Å
F ×4 at 0.4529 0.4320 0.6291; neighbours 1 Fe at 1.91 Å, 3 Na at 2.23–2.79 Å
F ×4 at 0.5073 0.2477 0.4461; neighbours 2 Fe at 1.93–1.97 Å, 1 Na at 2.41 Å
F ×4 at 0.1827 0.9938 0.8823; neighbours 1 Fe at 1.92 Å, 3 Na at 2.30–2.50 Å
Volume 276.0 Å³ per formula unit, formation energy -62.01 eV per formula unit